Polymorphs of AgGaTe2 (calculated, from a machine-learned potential, ±0.6 kcal/mol)

a) P-4m2, 119.0 Å³ per formula unit, relative energy 2.9 kcal/mol
   Ga: 4 Te at 2.64 Å
   Ag: 4 Te at 2.74 Å
   Te: 2 Ga at 2.64 Å, 2 Ag at 2.74 Å

b) I-42d, 119.0 Å³ per formula unit, relative energy 0.0 kcal/mol
   Ga: 4 Te at 2.62 Å
   Ag: 4 Te at 2.76 Å
   Te: 2 Ga at 2.62 Å, 2 Ag at 2.76 Å